## Crystal structures (calculated, machine-learned potential, ±0.05 eV/atom)

Na2Cr4O13
Space group P2_1/c (No. 14), 76 atoms in the conventional cell
Cell: a = 7.163 Å, b = 19.634 Å, c = 9.539 Å, β = 122.56 °
Na ×4 at 0.8108 0.8890 0.0542; neighbours 6 O at 2.37–2.50 Å
Na ×4 at 0.3116 0.8027 0.3493; neighbours 5 O at 2.38–2.78 Å
Cr ×4 at 0.9030 0.7260 0.9321; neighbours 4 O at 1.61–1.85 Å
Cr ×4 at 0.0905 0.1124 0.3385; neighbours 4 O at 1.58–1.75 Å
Cr ×4 at 0.6967 0.4439 0.8648; neighbours 4 O at 1.58–1.77 Å
Cr ×4 at 0.6227 0.0656 0.8627; neighbours 4 O at 1.61–1.84 Å
O ×4 at 0.2424 0.0755 0.2883; neighbours 1 Cr at 1.58 Å
O ×4 at 0.1467 0.7390 0.0949; neighbours 1 Cr at 1.61 Å, 1 Na at 2.40 Å
O ×4 at 0.0741 0.3050 0.2156; neighbours 1 Cr at 1.62 Å, 2 Na at 2.49–2.50 Å
O ×4 at 0.0432 0.5496 0.1156; neighbours 2 Cr at 1.75–1.77 Å
O ×4 at 0.2705 0.9079 0.4736; neighbours 1 Cr at 1.59 Å, 1 Na at 2.48 Å
O ×4 at 0.2432 0.1664 0.5088; neighbours 2 Cr at 1.75–1.85 Å, 1 Na at 2.78 Å
O ×4 at 0.0923 0.6557 0.3144; neighbours 1 Cr at 1.58 Å
O ×4 at 0.8060 0.1044 0.8411; neighbours 1 Cr at 1.63 Å, 2 Na at 2.37–2.38 Å
O ×4 at 0.5240 0.6195 0.6104; neighbours 1 Cr at 1.61 Å, 1 Na at 2.39 Å
O ×4 at 0.7332 0.0097 0.0089; neighbours 1 Cr at 1.61 Å, 1 Na at 2.42 Å
O ×4 at 0.7559 0.7942 0.8750; neighbours 1 Cr at 1.61 Å, 1 Na at 2.41 Å
O ×4 at 0.5520 0.3962 0.7098; neighbours 1 Cr at 1.58 Å, 1 Na at 2.46 Å
O ×4 at 0.5749 0.5219 0.8334; neighbours 2 Cr at 1.71–1.84 Å
Volume 282.7 Å³ per formula unit, formation energy −1.697 eV/atom

Na7VW6O38
Space group P1 (No. 1), 52 atoms in the conventional cell
Cell: a = 7.642 Å, b = 9.996 Å, c = 11.008 Å, α = 66.10 °, β = 89.41 °, γ = 79.03 °
Na ×1 at 0.2812 0.9771 0.6877; neighbours 8 O at 2.42–2.82 Å
Na ×1 at 0.5807 0.0227 0.9717; neighbours 7 O at 2.27–2.98 Å
Na ×1 at 0.0543 0.6361 0.3141; neighbours 6 O at 2.30–2.67 Å
Na ×1 at 0.5432 0.9592 0.4088; neighbours 5 O at 2.22–2.67 Å
Na ×1 at 0.7273 0.7167 0.9191; neighbours 6 O at 2.30–2.80 Å
Na ×1 at 0.2568 0.3481 0.6366; neighbours 7 O at 2.25–2.96 Å
Na ×1 at 0.5285 0.3708 0.0897; neighbours 5 O at 2.26–2.65 Å
V ×1 at 0.7605 0.4249 0.5200; neighbours 6 O at 1.67–2.27 Å
W ×1 at 0.6949 0.0793 0.6390; neighbours 6 O at 1.73–2.20 Å
W ×1 at 0.9491 0.1685 0.8072; neighbours 6 O at 1.73–2.31 Å
W ×1 at 0.6176 0.4125 0.8079; neighbours 6 O at 1.76–2.21 Å
W ×1 at 0.4511 0.3268 0.3835; neighbours 6 O at 1.74–2.14 Å
W ×1 at 0.4008 0.6580 0.5382; neighbours 6 O at 1.74–2.19 Å
W ×1 at 0.5167 0.6620 0.2540; neighbours 6 O at 1.73–2.27 Å
O ×1 at 0.6701 0.5433 0.6125; neighbours 1 V at 1.89 Å, 2 W at 2.10–2.14 Å
O ×1 at 0.9416 0.7302 0.0777; neighbours 2 Na at 2.47 Å
O ×1 at 0.9647 0.3511 0.5970; neighbours 1 V at 1.67 Å, 1 Na at 2.27 Å, 1 W at 2.31 Å
O ×1 at 0.3288 0.0661 0.1379; neighbours 1 O at 1.21 Å, 1 Na at 2.74 Å
O ×1 at 0.1021 0.7682 0.8038; neighbours 1 O at 1.27 Å, 1 Na at 2.60 Å
O ×1 at 0.2944 0.7269 0.1940; neighbours 1 W at 1.73 Å, 1 Na at 2.36 Å
O ×1 at 0.0659 0.7085 0.7274; neighbours 2 O at 1.26 Å
O ×1 at 0.7675 0.0069 0.2146; neighbours 1 O at 1.20 Å, 2 Na at 2.67–2.98 Å
O ×1 at 0.3357 0.9020 0.9362; neighbours 2 Na at 2.52–2.54 Å
O ×1 at 0.1821 0.6764 0.4815; neighbours 1 W at 1.74 Å, 2 Na at 2.30–2.96 Å
O ×1 at 0.5462 0.2662 0.9392; neighbours 1 W at 1.76 Å, 2 Na at 2.27 Å
O ×1 at 0.0096 0.1592 0.3493; neighbours 1 O at 1.21 Å
O ×1 at 0.6870 0.2543 0.7135; neighbours 3 W at 2.12–2.21 Å, 1 V at 2.27 Å
O ×1 at 0.5464 0.4782 0.2336; neighbours 2 W at 1.91–1.98 Å, 1 Na at 2.26 Å
O ×1 at 0.1846 0.1471 0.8119; neighbours 1 W at 1.77 Å, 2 Na at 2.31–2.59 Å
O ×1 at 0.1252 0.0660 0.4286; neighbours 1 O at 1.21 Å, 1 Na at 2.82 Å
O ×1 at 0.9147 0.4286 0.0813; neighbours 1 O at 1.26 Å, 1 Na at 2.80 Å
O ×1 at 0.3865 0.4914 0.7066; neighbours 2 W at 1.94 Å, 1 Na at 2.25 Å
O ×1 at 0.4775 0.4957 0.4507; neighbours 3 W at 2.14–2.19 Å, 1 V at 2.19 Å, 1 Na at 2.76 Å
O ×1 at 0.6105 0.9635 0.7882; neighbours 1 W at 1.78 Å, 3 Na at 2.30–2.72 Å
O ×1 at 0.1790 0.4708 0.0367; neighbours 1 O at 1.27 Å, 1 Na at 2.65 Å
O ×1 at 0.4843 0.2083 0.2989; neighbours 1 W at 1.76 Å, 2 Na at 2.24–2.29 Å
O ×1 at 0.0800 0.3769 0.0889; neighbours 2 O at 1.26 Å
O ×1 at 0.6097 0.5415 0.8796; neighbours 1 W at 1.76 Å, 2 Na at 2.30–2.41 Å
O ×1 at 0.5048 0.7633 0.3711; neighbours 2 W at 1.93–1.96 Å, 1 Na at 2.23 Å
O ×1 at 0.4418 0.1806 0.5625; neighbours 2 W at 1.93–2.02 Å, 2 Na at 2.38–2.49 Å
O ×1 at 0.9006 0.0316 0.9538; neighbours 1 W at 1.73 Å, 1 Na at 2.47 Å
O ×1 at 0.9362 0.0589 0.6961; neighbours 2 W at 1.90–1.96 Å, 1 Na at 2.62 Å
O ×1 at 0.7163 0.2712 0.4739; neighbours 1 V at 1.89 Å, 2 W at 2.07–2.14 Å
O ×1 at 0.1753 0.0538 0.1341; neighbours 1 O at 1.21 Å
O ×1 at 0.2229 0.4032 0.3541; neighbours 1 W at 1.74 Å, 2 Na at 2.30–2.94 Å
O ×1 at 0.7389 0.9663 0.5531; neighbours 1 W at 1.73 Å, 1 Na at 2.22 Å
O ×1 at 0.7867 0.5547 0.3697; neighbours 1 V at 1.68 Å, 1 W at 2.27 Å, 1 Na at 2.33 Å
O ×1 at 0.3942 0.8041 0.5892; neighbours 1 W at 1.76 Å, 2 Na at 2.40 Å
O ×1 at 0.6325 0.7661 0.1197; neighbours 1 W at 1.77 Å, 2 Na at 2.37–2.52 Å
O ×1 at 0.8939 0.9120 0.2784; neighbours 1 O at 1.20 Å, 1 Na at 2.67 Å
O ×1 at 0.8745 0.3400 0.8436; neighbours 2 W at 1.90–1.94 Å
O ×1 at 0.9278 0.6527 0.7490; neighbours 1 O at 1.26 Å, 1 Na at 2.61 Å
Volume 752.7 Å³ per formula unit, formation energy −1.498 eV/atom

YbScB2O6
Space group R-3 (No. 148), 30 atoms in the conventional cell
Cell: a = 4.830 Å, c = 15.723 Å
Yb ×3 at 0.0000 0.0000 0.0000; neighbours 6 O at 2.24 Å
Sc ×3 at 0.6667 0.3333 0.8333; neighbours 6 O at 2.11 Å
B ×6 at 0.0000 0.0000 0.7540; neighbours 3 O at 1.38 Å
O ×18 at 0.9856 0.2775 0.7529; neighbours 1 B at 1.38 Å, 1 Sc at 2.11 Å, 1 Yb at 2.24 Å
Volume 105.9 Å³ per formula unit, formation energy −3.372 eV/atom

Mn7Fe3
Space group P2_1 (No. 4), 20 atoms in the conventional cell
Cell: a = 6.182 Å, b = 6.179 Å, c = 6.183 Å, β = 90.04 °
Mn ×2 at 0.9514 0.6243 0.0455; neighbours 5 Fe at 2.50–2.64 Å, 9 Mn at 2.59–3.20 Å
Mn ×2 at 0.4521 0.8740 0.4505; neighbours 10 Mn at 2.51–3.21 Å, 4 Fe at 2.52–2.60 Å
Mn ×2 at 0.3802 0.2010 0.2008; neighbours 5 Fe at 2.51–2.64 Å, 9 Mn at 2.53–3.27 Å
Mn ×2 at 0.8690 0.2960 0.2976; neighbours 4 Fe at 2.50–2.60 Å, 10 Mn at 2.57–3.27 Å
Mn ×2 at 0.7967 0.0482 0.6293; neighbours 4 Fe at 2.49–2.64 Å, 10 Mn at 2.51–3.26 Å
Mn ×2 at 0.7016 0.9514 0.1200; neighbours 5 Fe at 2.51–2.61 Å, 9 Mn at 2.56–3.26 Å
Mn ×2 at 0.8132 0.6893 0.4387; neighbours 3 Fe at 2.31 Å, 9 Mn at 2.51–2.64 Å
Fe ×2 at 0.3120 0.8139 0.0635; neighbours 3 Fe at 2.32 Å, 9 Mn at 2.50–2.60 Å
Fe ×2 at 0.4370 0.0632 0.8110; neighbours 10 Mn at 2.32–2.61 Å, 2 Fe at 2.33 Å
Fe ×2 at 0.9381 0.4386 0.6868; neighbours 11 Mn at 2.31–2.64 Å, 1 Fe at 2.32 Å
Volume 118.1 Å³ per formula unit, formation energy 0.067 eV/atom

### ErAl2
Space group Fd-3m (No. 227), 24 atoms in the conventional cell, origin choice 2
Cell: a = 7.766 Å
Er ×8 at 0.6250 0.6250 0.6250
Al ×16 at 0.7500 0.7500 0.0000
Volume 58.5 Å³ per formula unit, formation energy -0.568 eV/atom

### Tb8Ni18P11
Space group P-6m2 (No. 187), 74 atoms in the conventional cell
Cell: a = 17.997 Å, c = 3.793 Å
Tb ×3 at 0.2605 0.7395 0.0000
Tb ×6 at 0.0013 0.7841 0.5000
Tb ×3 at 0.0490 0.5245 0.0000
Tb ×3 at 0.4393 0.2197 0.5000
Tb ×1 at 0.0000 0.0000 0.5000
Ni ×6 at 0.8700 0.3680 0.0000
Ni ×3 at 0.7109 0.4217 0.0000
Ni ×3 at 0.1848 0.3696 0.5000
Ni ×6 at 0.6306 0.9237 0.0000
Ni ×3 at 0.8560 0.1440 0.0000
Ni ×3 at 0.0725 0.9275 0.0000
Ni ×3 at 0.7713 0.3857 0.5000
Ni ×6 at 0.6289 0.6007 0.5000
Ni ×3 at 0.4051 0.8101 0.5000
P ×6 at 0.9287 0.6435 0.0000
P ×6 at 0.3324 0.4525 0.5000
P ×3 at 0.5451 0.4549 0.5000
P ×3 at 0.1435 0.0717 0.0000
P ×3 at 0.1437 0.2875 0.0000
P ×1 at 0.3333 0.6667 0.5000
Volume 532.0 Å³ per formula unit, formation energy -1.039 eV/atom